## Crystal structures (computed, ±0.7 kcal/mol per atom)

### CsAgN2O6
Space group C2/m (No. 12), 40 atoms in the conventional cell
Cell: a = 20.355 Å, b = 5.503 Å, c = 5.454 Å, β = 95.39 °
Cs ×4 at 0.9102 0.5000 0.2171; neighbours 13 O at 3.06–3.81 Å
Ag ×4 at 0.8215 0.0000 0.6767; neighbours 5 O at 2.30–2.72 Å
N ×4 at 0.7592 0.0000 0.1625; neighbours 3 O at 1.25 Å
N ×4 at 0.9623 0.0000 0.7360; neighbours 3 O at 1.24–1.26 Å
O ×4 at 0.7814 0.5000 0.6798; neighbours 1 N at 1.25 Å, 1 Ag at 2.72 Å, 2 Cs at 3.74–3.81 Å
O ×4 at 0.6801 0.5000 0.7738; neighbours 1 N at 1.25 Å, 1 Ag at 2.45 Å, 2 Cs at 3.31 Å
O ×8 at 0.9308 0.8029 0.7241; neighbours 1 N at 1.26 Å, 1 Ag at 2.47 Å, 3 Cs at 3.22–3.63 Å
O ×4 at 0.9767 0.0000 0.2411; neighbours 1 N at 1.24 Å, 2 Cs at 3.06 Å
O ×4 at 0.7389 0.0000 0.9379; neighbours 1 N at 1.26 Å, 1 Ag at 2.30 Å, 1 Cs at 3.07 Å
Volume 152.1 Å³ per formula unit, formation energy -159 kcal/mol

### AgCa2WO6
Space group P1 (No. 1), 10 atoms in the conventional cell
Cell: a = 5.437 Å, b = 5.593 Å, c = 5.716 Å, α = 61.50 °, β = 61.94 °, γ = 89.87 °
Ca ×1 at 0.7894 0.3232 0.4521; neighbours 6 O at 2.30–2.55 Å
Ca ×1 at 0.2694 0.8225 0.4643; neighbours 6 O at 2.26–2.70 Å
Ag ×1 at 0.5047 0.5043 0.9980; neighbours 6 O at 2.09–2.68 Å
W ×1 at 0.9979 0.9877 0.0131; neighbours 6 O at 1.86–2.04 Å
O ×1 at 0.8709 0.7218 0.9296; neighbours 1 W at 1.98 Å, 1 Ag at 2.10 Å, 2 Ca at 2.29–2.55 Å
O ×1 at 0.1387 0.1954 0.1302; neighbours 1 W at 1.90 Å, 1 Ag at 2.21 Å, 2 Ca at 2.34–2.44 Å
O ×1 at 0.7623 0.2101 0.9207; neighbours 1 W at 1.86 Å, 1 Ag at 2.23 Å, 2 Ca at 2.37–2.70 Å
O ×1 at 0.3206 0.1529 0.6073; neighbours 1 W at 1.86 Å, 2 Ca at 2.30–2.41 Å, 1 Ag at 2.68 Å
O ×1 at 0.6844 0.7360 0.4384; neighbours 1 W at 1.91 Å, 2 Ca at 2.26–2.35 Å, 1 Ag at 2.44 Å
O ×1 at 0.2028 0.7012 0.1689; neighbours 1 W at 2.04 Å, 1 Ag at 2.09 Å, 2 Ca at 2.26–2.34 Å
Volume 129.1 Å³ per formula unit, formation energy -528 kcal/mol

* * *

## Crystal structures (±1.2 kcal/mol per atom)

Na3BaP2O8
Space group P-1 (No. 2), 14 atoms in the conventional cell
Cell: a = 5.444 Å, b = 5.453 Å, c = 7.072 Å, α = 84.08 °, β = 88.65 °, γ = 61.27 °
Ba ×1 at 0.0000 0.0000 0.0000; neighbours 10 O at 2.69–3.00 Å
Na ×2 at 0.3295 0.3069 0.3315; neighbours 5 O at 2.34–2.54 Å
Na ×1 at 0.0000 0.0000 0.5000; neighbours 6 O at 2.32–2.38 Å
P ×2 at 0.3526 0.3211 0.7656; neighbours 4 O at 1.52–1.60 Å
O ×2 at 0.3763 0.2307 0.9902; neighbours 1 P at 1.60 Å, 1 Na at 2.48 Å, 2 Ba at 2.87–3.00 Å
O ×2 at 0.2647 0.1384 0.6676; neighbours 1 P at 1.52 Å, 3 Na at 2.32–2.54 Å, 1 Ba at 2.95 Å
O ×2 at 0.1282 0.6288 0.7426; neighbours 1 P at 1.52 Å, 2 Na at 2.35–2.41 Å, 1 Ba at 2.69 Å
O ×2 at 0.6384 0.2788 0.7009; neighbours 1 P at 1.53 Å, 2 Na at 2.34–2.38 Å, 1 Ba at 2.70 Å
Volume 183.0 Å³ per formula unit, formation energy −835 kcal/mol

---

CuV6O15
Space group P1 (No. 1), 44 atoms in the conventional cell
Cell: a = 7.221 Å, b = 7.771 Å, c = 10.040 Å, α = 105.97 °, β = 90.12 °, γ = 103.38 °
V ×1 at 0.8317 0.3364 0.9080; neighbours 6 O at 1.61–2.20 Å
V ×1 at 0.3307 0.3254 0.9013; neighbours 6 O at 1.58–2.35 Å
V ×1 at 0.0602 0.2389 0.1288; neighbours 6 O at 1.62–2.28 Å
V ×1 at 0.5571 0.2356 0.1247; neighbours 6 O at 1.60–2.31 Å
V ×1 at 0.3547 0.4350 0.5966; neighbours 6 O at 1.61–2.71 Å
V ×1 at 0.8579 0.4246 0.5943; neighbours 5 O at 1.58–2.00 Å
V ×1 at 0.6419 0.5701 0.4051; neighbours 5 O at 1.61–1.96 Å
V ×1 at 0.1400 0.5833 0.4087; neighbours 5 O at 1.60–1.97 Å
V ×1 at 0.4461 0.7809 0.8827; neighbours 6 O at 1.64–2.31 Å
V ×1 at 0.9444 0.7838 0.8829; neighbours 6 O at 1.63–2.33 Å
V ×1 at 0.6678 0.6724 0.0943; neighbours 6 O at 1.58–2.34 Å
V ×1 at 0.1667 0.6634 0.0880; neighbours 6 O at 1.62–2.21 Å
Cu ×1 at 0.1982 0.0408 0.3681; neighbours 4 O at 1.88–2.22 Å
Cu ×1 at 0.7276 0.9186 0.6502; neighbours 4 O at 1.87–2.11 Å
O ×1 at 0.2780 0.1301 0.7908; neighbours 1 V at 1.58 Å
O ×1 at 0.7861 0.1380 0.7939; neighbours 1 V at 1.61 Å, 1 Cu at 1.87 Å
O ×1 at 0.2882 0.2130 0.5404; neighbours 1 V at 1.61 Å, 1 Cu at 1.88 Å
O ×1 at 0.8138 0.2067 0.5435; neighbours 1 V at 1.58 Å
O ×1 at 0.0942 0.3758 0.9536; neighbours 4 V at 1.88–2.28 Å
O ×1 at 0.5910 0.3716 0.9458; neighbours 4 V at 1.85–2.34 Å
O ×1 at 0.4994 0.9979 0.9925; neighbours 2 V at 1.70–1.91 Å
O ×1 at 0.9990 0.9997 0.9940; neighbours 2 V at 1.70–1.93 Å
O ×1 at 0.0625 0.1924 0.2767; neighbours 1 V at 1.62 Å, 1 Cu at 2.08 Å
O ×1 at 0.5387 0.1941 0.2717; neighbours 1 V at 1.60 Å
O ×1 at 0.3680 0.4796 0.7795; neighbours 3 V at 1.77–2.22 Å
O ×1 at 0.8694 0.4800 0.7788; neighbours 3 V at 1.78–2.24 Å
O ×1 at 0.3191 0.2591 0.0795; neighbours 3 V at 1.84–1.99 Å
O ×1 at 0.8101 0.2623 0.0835; neighbours 3 V at 1.85–1.99 Å
O ×1 at 0.6199 0.4840 0.5722; neighbours 3 V at 1.89–1.96 Å
O ×1 at 0.1237 0.5042 0.5796; neighbours 3 V at 1.89–1.97 Å
O ×1 at 0.3777 0.5218 0.4278; neighbours 3 V at 1.88–1.98 Å
O ×1 at 0.8745 0.5046 0.4212; neighbours 3 V at 1.88–2.00 Å
O ×1 at 0.6819 0.7305 0.9180; neighbours 3 V at 1.89–1.94 Å
O ×1 at 0.1822 0.7286 0.9128; neighbours 3 V at 1.90–1.96 Å
O ×1 at 0.1292 0.5186 0.2217; neighbours 3 V at 1.80–2.05 Å
O ×1 at 0.6267 0.5150 0.2196; neighbours 3 V at 1.79–2.06 Å
O ×1 at 0.4701 0.8016 0.7254; neighbours 2 V at 1.64–2.71 Å, 1 Cu at 2.11 Å
O ×1 at 0.9317 0.8074 0.7270; neighbours 1 V at 1.63 Å, 1 Cu at 2.11 Å
O ×1 at 0.4078 0.6271 0.0509; neighbours 4 V at 1.85–2.35 Å
O ×1 at 0.9035 0.6199 0.0476; neighbours 4 V at 1.87–2.33 Å
O ×1 at 0.1819 0.8031 0.4532; neighbours 1 V at 1.60 Å, 1 Cu at 2.22 Å
O ×1 at 0.7050 0.7924 0.4588; neighbours 1 V at 1.61 Å, 1 Cu at 1.89 Å
O ×1 at 0.2127 0.8642 0.2008; neighbours 1 V at 1.62 Å, 1 Cu at 1.88 Å
O ×1 at 0.7220 0.8676 0.2055; neighbours 1 V at 1.58 Å
Volume 262.8 Å³ per formula unit, formation energy −1138 kcal/mol

---

HoPd
Space group Pm-3m (No. 221), 2 atoms in the conventional cell
Cell: a = 3.447 Å
Ho ×1 at 0.0000 0.0000 0.0000; neighbours 8 Pd at 2.99 Å, 6 Ho at 3.45 Å
Pd ×1 at 0.5000 0.5000 0.5000; neighbours 8 Ho at 2.99 Å, 6 Pd at 3.45 Å
Volume 41.0 Å³ per formula unit, formation energy −43 kcal/mol